Relaxed crystal structures (computed, from a machine-learned potential, ±0.04 eV/atom)

### Rb4U5O17
Space group Pbcn (No. 60), 104 atoms in the conventional cell
Cell: a = 18.615 Å, b = 7.042 Å, c = 14.107 Å
Rb ×8 at 0.0537 0.7706 0.0298
Rb ×8 at 0.3091 0.2022 0.5593
U ×8 at 0.1886 0.0253 0.3194
U ×8 at 0.6032 0.0760 0.2048
U ×4 at 0.5000 0.6287 0.2500
O ×8 at 0.2104 0.2952 0.8380
O ×8 at 0.0782 0.5687 0.4220
O ×8 at 0.7899 0.9972 0.8061
O ×8 at 0.0333 0.1294 0.1284
O ×8 at 0.4209 0.6107 0.7920
O ×8 at 0.3242 0.4573 0.9486
O ×8 at 0.1307 0.5858 0.1707
O ×8 at 0.1151 0.2608 0.2968
O ×4 at 0.5000 0.0360 0.7500
Volume 462.3 Å³ per formula unit, formation energy -3.105 eV/atom

---

### Rb2U2O5
Space group P4/mmm (No. 123), 9 atoms in the conventional cell
Cell: a = 4.341 Å, c = 9.007 Å
Rb ×1 at 0.5000 0.5000 0.0000
Rb ×1 at 0.5000 0.5000 0.5000
U ×2 at 0.0000 0.0000 0.7398
O ×4 at 0.5000 0.0000 0.7726
O ×1 at 0.0000 0.0000 0.5000
Volume 169.7 Å³ per formula unit, formation energy -2.918 eV/atom

---

### Rb2U2O7
Space group P2_1/c (No. 14), 22 atoms in the conventional cell
Cell: a = 7.315 Å, b = 8.015 Å, c = 6.942 Å, β = 108.71 °
Rb ×4 at 0.0068 0.8810 0.2744
U ×4 at 0.4929 0.3780 0.7217
O ×4 at 0.2247 0.1195 0.1326
O ×4 at 0.4834 0.3611 0.3900
O ×4 at 0.7602 0.3616 0.8082
O ×2 at 0.5000 0.5000 0.0000
Volume 192.7 Å³ per formula unit, formation energy -3.073 eV/atom

---

### Rb2U2WO10
Space group P2_1/c (No. 14), 120 atoms in the conventional cell
Cell: a = 8.208 Å, b = 28.695 Å, c = 10.783 Å, β = 122.88 °
Rb ×4 at 0.9766 0.8778 0.3923
Rb ×4 at 0.9444 0.7462 0.0414
Rb ×4 at 0.9394 0.5146 0.1781
Rb ×4 at 0.0386 0.3990 0.5133
U ×4 at 0.4969 0.4327 0.4686
U ×4 at 0.5079 0.5990 0.9213
U ×4 at 0.4577 0.8137 0.1417
U ×4 at 0.5504 0.1675 0.2160
W ×4 at 0.5787 0.4679 0.8119
W ×4 at 0.3536 0.7896 0.4531
O ×4 at 0.1752 0.5453 0.0683
O ×4 at 0.1885 0.6626 0.1896
O ×4 at 0.8946 0.2902 0.1729
O ×4 at 0.5834 0.1520 0.4442
O ×4 at 0.4303 0.4447 0.8759
O ×4 at 0.1955 0.6783 0.5321
O ×4 at 0.5448 0.1805 0.6465
O ×4 at 0.2383 0.9354 0.9308
O ×4 at 0.2853 0.1998 0.7403
O ×4 at 0.5070 0.0881 0.1873
O ×4 at 0.5022 0.6438 0.4953
O ×4 at 0.5818 0.9728 0.3763
O ×4 at 0.7084 0.8228 0.8699
O ×4 at 0.7694 0.5655 0.6330
O ×4 at 0.3838 0.7663 0.6309
O ×4 at 0.2496 0.9156 0.3121
O ×4 at 0.2358 0.3877 0.9657
O ×4 at 0.4843 0.5057 0.3720
O ×4 at 0.5080 0.6097 0.7153
O ×4 at 0.4433 0.7676 0.9359
Volume 266.6 Å³ per formula unit, formation energy -2.882 eV/atom

---

### RbV4O10
Space group C2/m (No. 12), 30 atoms in the conventional cell
Cell: a = 11.585 Å, b = 3.670 Å, c = 9.632 Å, β = 101.41 °
Rb ×2 at 0.5000 0.0000 0.5000
V ×4 at 0.5884 0.5000 0.1533
V ×4 at 0.7091 0.5000 0.8451
O ×4 at 0.5649 0.5000 0.9065
O ×4 at 0.6022 0.5000 0.3225
O ×4 at 0.6623 0.5000 0.6772
O ×4 at 0.6201 0.0000 0.1264
O ×4 at 0.7416 0.0000 0.8884
Volume 200.7 Å³ per formula unit, formation energy -2.425 eV/atom

---

### Rb4V2O9
Space group P-1 (No. 2), 15 atoms in the conventional cell
Cell: a = 6.574 Å, b = 6.946 Å, c = 7.197 Å, α = 113.67 °, β = 105.54 °, γ = 94.40 °
Rb ×2 at 0.6666 0.5505 0.8209
Rb ×2 at 0.2484 0.9618 0.6824
V ×2 at 0.7965 0.0811 0.8360
O ×1 at 0.0000 0.0000 0.0000
O ×2 at 0.6423 0.2200 0.9743
O ×2 at 0.9293 0.2370 0.7589
O ×2 at 0.6396 0.8574 0.6200
O ×2 at 0.0825 0.4683 0.4967
Volume 283.6 Å³ per formula unit, formation energy -2.052 eV/atom

---

### Rb2V2O5
Space group Ima2 (No. 46), 36 atoms in the conventional cell
Cell: a = 16.916 Å, b = 6.289 Å, c = 5.874 Å
Rb ×4 at 0.0000 0.5000 0.3763
Rb ×4 at 0.7500 0.9242 0.9166
V ×8 at 0.6423 0.0876 0.4170
O ×8 at 0.6207 0.2071 0.1436
O ×8 at 0.1023 0.1402 0.4963
O ×4 at 0.7500 0.0487 0.4293
Volume 156.2 Å³ per formula unit, formation energy -2.332 eV/atom

---

### RbVO3
Space group Pbcm (No. 57), 20 atoms in the conventional cell
Cell: a = 5.227 Å, b = 11.265 Å, c = 5.708 Å
Rb ×4 at 0.9309 0.3981 0.7500
V ×4 at 0.4641 0.1650 0.7500
O ×4 at 0.4287 0.7500 0.5000
O ×4 at 0.5961 0.0332 0.7500
O ×4 at 0.8503 0.6513 0.7500
Volume 84.0 Å³ per formula unit, formation energy -2.452 eV/atom

---

Relaxed crystal structures (±0.03 eV per atom)

### Rb2V3O8
Space group P4bm (No. 100), 26 atoms in the conventional cell
Cell: a = 8.924 Å, c = 5.515 Å
Rb ×4 at 0.1664 0.6664 0.0080
V ×4 at 0.3658 0.8658 0.5292
V ×2 at 0.5000 0.5000 0.7227
O ×2 at 0.5000 0.5000 0.0140
O ×8 at 0.8054 0.0840 0.6412
O ×2 at 0.5000 0.0000 0.6426
O ×4 at 0.6316 0.1316 0.2320
Volume 219.6 Å³ per formula unit, formation energy -32.07 eV per formula unit

### RbVO3
Space group Amm2 (No. 38), 10 atoms in the conventional cell
Cell: a = 3.289 Å, b = 6.735 Å, c = 6.836 Å
Rb ×2 at 0.5000 0.5000 0.0371
V ×2 at 0.0000 0.5000 0.5724
O ×4 at 0.0000 0.3064 0.7191
O ×2 at 0.5000 0.5000 0.4530
Volume 75.7 Å³ per formula unit, formation energy -12.00 eV per formula unit